## Crystal structures (computed, ±3 kJ/mol per atom)

Mn5Cr3O16
Space group P1 (No. 1), 48 atoms in the conventional cell
Cell: a = 5.674 Å, b = 5.690 Å, c = 18.835 Å, α = 98.21 °, β = 90.42 °, γ = 119.66 °
Mn ×1 at 0.3827 0.2321 0.6248; neighbours 6 O at 1.89 Å, 2 Mn at 2.82 Å
Mn ×1 at 0.1216 0.7480 0.8752; neighbours 6 O at 1.90 Å
Mn ×1 at 0.4972 0.9947 0.9999; neighbours 6 O at 1.89–1.92 Å
Mn ×1 at 0.7454 0.4976 0.7505; neighbours 6 O at 1.89–1.93 Å, 1 Mn at 2.82 Å
Mn ×1 at 0.6211 0.7468 0.8750; neighbours 6 O at 1.90 Å
Mn ×1 at 0.0168 0.0132 0.4998; neighbours 6 O at 1.88–1.93 Å, 1 Mn at 2.82 Å
Mn ×1 at 0.1335 0.7700 0.3739; neighbours 6 O at 1.90–1.92 Å
Mn ×1 at 0.3680 0.2493 0.1235; neighbours 6 O at 1.89–1.91 Å
Mn ×1 at 0.6269 0.7601 0.3762; neighbours 6 O at 1.89–1.91 Å
Mn ×1 at 0.8647 0.2391 0.1256; neighbours 6 O at 1.90–1.92 Å
Cr ×1 at 0.6222 0.2477 0.8755; neighbours 6 O at 1.91 Å
Cr ×1 at 0.9059 0.2604 0.6334; neighbours 6 O at 1.81–2.01 Å
Cr ×1 at 0.8588 0.7288 0.6170; neighbours 6 O at 1.81–2.00 Å
Cr ×1 at 0.1099 0.2617 0.3747; neighbours 6 O at 1.84–1.97 Å
Cr ×1 at 0.2683 0.5045 0.2498; neighbours 6 O at 1.84–1.96 Å
Cr ×1 at 0.3506 0.7479 0.1253; neighbours 6 O at 1.85–1.96 Å
O ×1 at 0.3255 0.0996 0.9340; neighbours 2 Mn at 1.90 Å, 1 Cr at 1.91 Å
O ×1 at 0.7701 0.0970 0.9349; neighbours 2 Mn at 1.89–1.91 Å, 1 Cr at 1.91 Å
O ×1 at 0.8065 0.6151 0.9272; neighbours 2 Mn at 1.90 Å, 1 Cr at 1.91 Å
O ×1 at 0.4723 0.3961 0.8156; neighbours 2 Mn at 1.89 Å, 1 Cr at 1.92 Å
O ×1 at 0.9198 0.3962 0.8169; neighbours 2 Mn at 1.90 Å, 1 Cr at 1.91 Å
O ×1 at 0.9144 0.8377 0.8158; neighbours 3 Mn at 1.90 Å
O ×1 at 0.3274 0.6566 0.9343; neighbours 3 Mn at 1.90 Å
O ×1 at 0.5899 0.1562 0.6876; neighbours 2 Mn at 1.89 Å, 1 Cr at 1.94 Å
O ×1 at 0.2816 0.1204 0.4325; neighbours 2 Mn at 1.89 Å, 1 Cr at 1.95 Å
O ×1 at 0.0257 0.5997 0.6850; neighbours 2 Cr at 1.81–2.00 Å, 1 Mn at 1.93 Å
O ×1 at 0.4365 0.8799 0.8231; neighbours 2 Mn at 1.90 Å, 1 Cr at 1.92 Å
O ×1 at 0.6995 0.3706 0.5733; neighbours 2 Cr at 1.83–1.99 Å, 1 Mn at 1.91 Å
O ×1 at 0.0665 0.1019 0.6766; neighbours 2 Cr at 1.82–1.99 Å, 1 Mn at 1.91 Å
O ×1 at 0.1892 0.3406 0.5678; neighbours 2 Mn at 1.89 Å, 1 Cr at 1.94 Å
O ×1 at 0.4251 0.4076 0.3175; neighbours 2 Cr at 1.84–1.97 Å, 1 Mn at 1.91 Å
O ×1 at 0.1761 0.8899 0.5624; neighbours 2 Mn at 1.88–1.90 Å, 1 Cr at 1.95 Å
O ×1 at 0.5726 0.5870 0.6815; neighbours 2 Mn at 1.89 Å, 1 Cr at 1.94 Å
O ×1 at 0.8331 0.1152 0.4345; neighbours 1 Cr at 1.85 Å, 2 Mn at 1.91–1.93 Å
O ×1 at 0.8407 0.6749 0.4342; neighbours 3 Mn at 1.90 Å
O ×1 at 0.9369 0.8920 0.3224; neighbours 2 Mn at 1.90 Å, 1 Cr at 1.93 Å
O ×1 at 0.9817 0.4138 0.3158; neighbours 2 Cr at 1.84–1.96 Å, 1 Mn at 1.92 Å
O ×1 at 0.3124 0.6353 0.4273; neighbours 2 Mn at 1.89 Å, 1 Cr at 1.95 Å
O ×1 at 0.5496 0.1179 0.1773; neighbours 2 Mn at 1.90 Å, 1 Cr at 1.93 Å
O ×1 at 0.7382 0.9002 0.5656; neighbours 2 Cr at 1.81–2.01 Å, 1 Mn at 1.92 Å
O ×1 at 0.6632 0.3328 0.0649; neighbours 3 Mn at 1.90–1.91 Å
O ×1 at 0.4279 0.8527 0.3159; neighbours 2 Mn at 1.89 Å, 1 Cr at 1.95 Å
O ×1 at 0.0711 0.5962 0.1837; neighbours 2 Cr at 1.85–1.95 Å, 1 Mn at 1.92 Å
O ×1 at 0.0801 0.1567 0.1838; neighbours 2 Mn at 1.89 Å, 1 Cr at 1.95 Å
O ×1 at 0.1756 0.3745 0.0725; neighbours 2 Mn at 1.89 Å, 1 Cr at 1.94 Å
O ×1 at 0.5204 0.6008 0.1827; neighbours 2 Cr at 1.84–1.96 Å, 1 Mn at 1.91 Å
O ×1 at 0.2170 0.8951 0.0654; neighbours 1 Cr at 1.85 Å, 2 Mn at 1.91–1.92 Å
O ×1 at 0.6596 0.8878 0.0678; neighbours 2 Mn at 1.90 Å, 1 Cr at 1.94 Å
Volume 260.4 Å³ per formula unit, formation energy -4091 kJ/mol

---

Mn3CrO8
Space group P4_332 (No. 212), 48 atoms in the conventional cell
Cell: a = 8.037 Å
Mn ×12 at 0.6248 0.6252 0.1250; neighbours 6 O at 1.90 Å
Cr ×4 at 0.6250 0.3750 0.8750; neighbours 6 O at 1.91 Å
O ×24 at 0.6104 0.6121 0.8890; neighbours 2 Mn at 1.90 Å, 1 Cr at 1.91 Å
O ×8 at 0.6114 0.1114 0.3886; neighbours 3 Mn at 1.90 Å
Volume 129.8 Å³ per formula unit, formation energy -2039 kJ/mol
Same arrangement of atoms: CoMn3O8, Co3FeO8

---

Mn5Cr3O16
Space group Cm (No. 8), 48 atoms in the conventional cell
Cell: a = 9.841 Å, b = 5.668 Å, c = 8.662 Å, β = 90.36 °
Mn ×2 at 0.3315 0.0000 0.5184; neighbours 6 O at 1.86–1.94 Å, 1 Mn at 2.81 Å
Mn ×2 at 0.1706 0.0000 0.7852; neighbours 6 O at 1.87–1.94 Å, 1 Mn at 2.81 Å
Mn ×2 at 0.1665 0.5000 0.0198; neighbours 6 O at 1.86–1.94 Å
Mn ×4 at 0.0861 0.2512 0.2882; neighbours 6 O at 1.88–1.94 Å
Cr ×4 at 0.4201 0.7483 0.7962; neighbours 6 O at 1.82–1.98 Å
Cr ×2 at 0.3379 0.5000 0.2992; neighbours 6 O at 1.82–1.98 Å
O ×4 at 0.4141 0.7522 0.3956; neighbours 1 Cr at 1.82 Å, 2 Mn at 1.94 Å
O ×2 at 0.4749 0.0000 0.6601; neighbours 1 Mn at 1.86 Å, 2 Cr at 1.93 Å
O ×2 at 0.3298 0.0000 0.9043; neighbours 1 Mn at 1.87 Å, 2 Cr at 1.93 Å
O ×2 at 0.0033 0.0000 0.6805; neighbours 1 Mn at 1.87 Å, 2 Cr at 1.91 Å
O ×2 at 0.0036 0.0000 0.1804; neighbours 2 Mn at 1.88 Å, 1 Cr at 1.93 Å
O ×4 at 0.2601 0.7816 0.6575; neighbours 2 Mn at 1.87 Å, 1 Cr at 1.98 Å
O ×2 at 0.3273 0.5000 0.8920; neighbours 2 Cr at 1.87 Å, 1 Mn at 1.94 Å
O ×2 at 0.1667 0.0000 0.3990; neighbours 3 Mn at 1.89–1.92 Å
O ×4 at 0.2392 0.2826 0.1590; neighbours 2 Mn at 1.86–1.89 Å, 1 Cr at 1.98 Å
O ×2 at 0.1636 0.5000 0.4023; neighbours 2 Mn at 1.88 Å, 1 Cr at 1.94 Å
O ×4 at 0.0827 0.2548 0.8962; neighbours 1 Cr at 1.82 Å, 2 Mn at 1.94 Å
O ×2 at 0.0205 0.5000 0.1577; neighbours 3 Mn at 1.87–1.92 Å
Volume 241.6 Å³ per formula unit, formation energy -4253 kJ/mol

---

Mn13Cr3O32
Space group C2/m (No. 12), 96 atoms in the conventional cell
Cell: a = 11.366 Å, b = 11.355 Å, c = 9.827 Å, β = 125.25 °
Mn ×4 at 0.2500 0.7500 0.0000; neighbours 6 O at 1.90 Å
Mn ×8 at 0.2506 0.1248 0.2506; neighbours 6 O at 1.90 Å
Mn ×8 at 0.7501 0.1253 0.2505; neighbours 6 O at 1.90 Å
Mn ×2 at 0.5000 0.0000 0.5000; neighbours 6 O at 1.90 Å
Mn ×4 at 0.2505 0.0000 0.5001; neighbours 6 O at 1.90 Å
Cr ×4 at 0.5000 0.7496 0.0000; neighbours 6 O at 1.91 Å
Cr ×2 at 0.5000 0.5000 0.5000; neighbours 6 O at 1.90 Å
O ×8 at 0.6328 0.3617 0.0143; neighbours 2 Mn at 1.90 Å, 1 Cr at 1.91 Å
O ×8 at 0.6323 0.1388 0.0142; neighbours 2 Mn at 1.90 Å, 1 Cr at 1.91 Å
O ×8 at 0.6331 0.7496 0.2377; neighbours 2 Mn at 1.90 Å, 1 Cr at 1.92 Å
O ×8 at 0.3545 0.7500 0.2364; neighbours 3 Mn at 1.90 Å
O ×4 at 0.8679 0.0000 0.2640; neighbours 1 Cr at 1.90 Å, 2 Mn at 1.91 Å
O ×4 at 0.3687 0.0000 0.2637; neighbours 3 Mn at 1.90 Å
O ×4 at 0.1458 0.0000 0.2637; neighbours 3 Mn at 1.90 Å
O ×4 at 0.6456 0.0000 0.2636; neighbours 3 Mn at 1.90 Å
O ×8 at 0.8671 0.1115 0.4866; neighbours 2 Mn at 1.90 Å, 1 Cr at 1.92 Å
O ×8 at 0.3689 0.1115 0.4869; neighbours 3 Mn at 1.90 Å
Volume 517.9 Å³ per formula unit, formation energy -8150 kJ/mol

---

## Crystal structure

Mn4CrO8
Space group C2/m (No. 12), 26 atoms in the conventional cell
Cell: a = 10.219 Å, b = 5.688 Å, c = 6.035 Å, β = 122.96 °
Mn ×2 at 0.5000 0.0000 0.5000; neighbours 6 O at 2.13–2.23 Å
Mn ×2 at 0.0000 0.0000 0.0000; neighbours 6 O at 1.95–2.19 Å
Mn ×4 at 0.2500 0.7500 0.0000; neighbours 6 O at 1.90 Å
Cr ×2 at 0.0000 0.5000 0.0000; neighbours 6 O at 1.97–1.99 Å
O ×4 at 0.2313 0.5000 0.1905; neighbours 2 Mn at 1.90 Å, 1 Cr at 1.99 Å
O ×8 at 0.4730 0.2524 0.1941; neighbours 3 Mn at 1.91–2.23 Å, 1 Cr at 1.97 Å
O ×4 at 0.2552 0.0000 0.2145; neighbours 4 Mn at 1.90–2.19 Å
Volume 147.2 Å³ per formula unit, formation energy -2486 kJ/mol